# Average Li voltages between lowest structures, 0 K (computed, machine-learned potential)

CuV2P3O12: step CuV2P3O12 to Li2CuV2P3O12; Li per unit of it 0 to 2; voltage against Li metal 3.56 V; ± 0.14 V. Cu2Fe3NbP6O24: step Cu2Fe3NbP6O24 to Li4Cu2Fe3NbP6O24; Li per unit of it 0 to 4; voltage against Li metal 3.28 V; ± 0.14 V. Cu2La7O14: step LiCu2La7O14 to Li3Cu4La14O28; Li per unit of it 1 to 1.5; voltage against Li metal 3.95 V; ± 0.3 V.